Crystal structures (computed, ±0.05 eV per atom)

### Mg6YTi
Space group P4/mmm (No. 123), 8 atoms in the conventional cell
Cell: a = 6.859 Å, c = 3.857 Å
Y ×1 at 0.5000 0.5000 0.5000; neighbours 12 Mg at 3.22–3.43 Å, 2 Y at 3.86 Å
Mg ×2 at 0.0000 0.5000 0.5000; neighbours 8 Mg at 3.10 Å, 2 Y at 3.43 Å, 2 Ti at 3.43 Å
Mg ×4 at 0.2344 0.2344 0.0000; neighbours 2 Ti at 2.98 Å, 6 Mg at 3.10–3.22 Å, 2 Y at 3.22 Å
Ti ×1 at 0.0000 0.0000 0.5000; neighbours 12 Mg at 2.98–3.43 Å, 2 Ti at 3.86 Å
Volume 181.4 Å³ per formula unit, formation energy 0.27 eV per formula unit

---

### Mg6YTi
Space group Amm2 (No. 38), 16 atoms in the conventional cell
Cell: a = 4.981 Å, b = 6.968 Å, c = 10.512 Å
Y ×2 at 0.5000 0.5000 0.3787; neighbours 12 Mg at 3.09–3.51 Å, 2 Ti at 3.70 Å
Mg ×4 at 0.5000 0.2299 0.1455; neighbours 7 Mg at 3.01–3.32 Å, 2 Y at 3.09–3.23 Å, 2 Ti at 3.13 Å
Mg ×2 at 0.5000 0.5000 0.9226; neighbours 8 Mg at 3.01–3.32 Å, 2 Ti at 3.23 Å, 2 Y at 3.51 Å
Mg ×4 at 0.0000 0.2765 0.8516; neighbours 7 Mg at 3.03–3.30 Å, 2 Ti at 3.12–3.21 Å, 2 Y at 3.16 Å
Mg ×2 at 0.0000 0.5000 0.5862; neighbours 8 Mg at 3.03–3.20 Å, 2 Y at 3.31 Å, 2 Ti at 3.50 Å
Ti ×2 at 0.0000 0.5000 0.1185; neighbours 12 Mg at 3.12–3.50 Å, 2 Y at 3.70 Å
Volume 182.4 Å³ per formula unit, formation energy 0.50 eV per formula unit

---

### Mg6TiZn
Space group Amm2 (No. 38), 16 atoms in the conventional cell
Cell: a = 4.885 Å, b = 6.080 Å, c = 10.974 Å
Mg ×4 at 0.5000 0.2509 0.4218; neighbours 8 Mg at 3.02–3.08 Å, 2 Zn at 3.07–3.20 Å, 2 Ti at 3.12–3.16 Å
Mg ×4 at 0.0000 0.7456 0.0839; neighbours 8 Mg at 2.99–3.24 Å, 2 Zn at 3.03 Å, 2 Ti at 3.03 Å
Mg ×2 at 0.0000 0.0000 0.3218; neighbours 2 Zn at 2.99 Å, 10 Mg at 3.03–3.24 Å
Mg ×2 at 0.0000 0.5000 0.3282; neighbours 2 Ti at 2.97 Å, 10 Mg at 3.04–3.20 Å
Ti ×2 at 0.5000 0.5000 0.1737; neighbours 10 Mg at 2.97–3.16 Å, 2 Zn at 3.04 Å
Zn ×2 at 0.5000 0.0000 0.1651; neighbours 10 Mg at 2.99–3.20 Å, 2 Ti at 3.04 Å
Volume 163.0 Å³ per formula unit, formation energy 0.65 eV per formula unit

---

### Mg14TiZn
Space group Amm2 (No. 38), 32 atoms in the conventional cell
Cell: a = 10.060 Å, b = 6.245 Å, c = 10.951 Å
Mg ×2 at 0.0000 0.5000 0.6667; neighbours 12 Mg at 3.12–3.18 Å
Mg ×2 at 0.0000 0.0000 0.6661; neighbours 12 Mg at 3.11–3.17 Å
Mg ×4 at 0.5000 0.7456 0.4189; neighbours 8 Mg at 3.02–3.18 Å, 2 Zn at 3.09–3.21 Å, 2 Ti at 3.12–3.19 Å
Mg ×4 at 0.0000 0.7516 0.4174; neighbours 12 Mg at 3.10–3.20 Å
Mg ×8 at 0.2603 0.7522 0.5854; neighbours 1 Zn at 3.01 Å, 1 Ti at 3.01 Å, 10 Mg at 3.02–3.21 Å
Mg ×4 at 0.2595 0.0000 0.3293; neighbours 1 Zn at 3.02 Å, 11 Mg at 3.06–3.20 Å
Mg ×4 at 0.2529 0.5000 0.3297; neighbours 1 Ti at 3.03 Å, 11 Mg at 3.08–3.21 Å
Ti ×2 at 0.5000 0.0000 0.6710; neighbours 10 Mg at 3.01–3.19 Å, 2 Zn at 3.12 Å
Zn ×2 at 0.5000 0.5000 0.6642; neighbours 10 Mg at 3.01–3.21 Å, 2 Ti at 3.12 Å
Volume 344.0 Å³ per formula unit, formation energy 0.61 eV per formula unit

* * *

Crystal structure (±5 kJ/mol per atom)

### Mg14TiZn
Space group P-6m2 (No. 187), 16 atoms in the conventional cell
Cell: a = 6.303 Å, c = 10.016 Å
Mg ×3 at 0.6643 0.8321 0.0000
Mg ×3 at 0.6721 0.8361 0.5000
Mg ×6 at 0.8276 0.1724 0.2492
Mg ×2 at 0.3333 0.6667 0.2544
Ti ×1 at 0.6667 0.3333 0.5000
Zn ×1 at 0.6667 0.3333 0.0000
Volume 344.6 Å³ per formula unit, formation energy 63 kJ/mol